Relaxed crystal structures (computed, from a machine-learned potential, ±0.05 eV per atom)

H13N3Se2O8
Space group Cc (No. 9), 104 atoms in the conventional cell
Cell: a = 10.154 Å, b = 6.974 Å, c = 16.299 Å, β = 106.32 °
H ×4 at 0.6029 0.9059 0.0740
H ×4 at 0.7392 0.6706 0.0374
H ×4 at 0.0961 0.0253 0.8612
H ×4 at 0.1147 0.0662 0.7733
H ×4 at 0.7426 0.6673 0.2961
H ×4 at 0.9088 0.7405 0.3272
H ×4 at 0.8522 0.6149 0.2387
H ×4 at 0.7955 0.8380 0.2391
H ×4 at 0.2749 0.2539 0.7556
H ×4 at 0.1746 0.2174 0.6567
H ×4 at 0.3963 0.1507 0.9364
H ×4 at 0.1225 0.3620 0.7200
H ×4 at 0.7592 0.2304 0.0389
Se ×4 at 0.5918 0.9638 0.4111
Se ×4 at 0.4586 0.7619 0.1458
N ×4 at 0.8312 0.7185 0.0279
N ×4 at 0.8234 0.7185 0.2753
N ×4 at 0.1768 0.2403 0.7184
O ×4 at 0.6387 0.9190 0.5171
O ×4 at 0.9223 0.3718 0.3833
O ×4 at 0.0650 0.6975 0.4046
O ×4 at 0.0928 0.0396 0.3083
O ×4 at 0.8330 0.3331 0.0539
O ×4 at 0.6035 0.7872 0.1096
O ×4 at 0.4675 0.9498 0.2066
O ×4 at 0.8929 0.8154 0.0878
Volume 276.9 Å³ per formula unit, formation energy -16.67 eV per formula unit

H13N3Se2O8
Space group P1 (No. 1), 52 atoms in the conventional cell
Cell: a = 5.933 Å, b = 8.416 Å, c = 10.413 Å, α = 101.87 °, β = 90.40 °, γ = 110.13 °
H ×1 at 0.0400 0.4745 0.3223
H ×1 at 0.9688 0.5326 0.6659
H ×1 at 0.3545 0.3579 0.2267
H ×1 at 0.6295 0.6413 0.7728
H ×1 at 0.9017 0.0174 0.2028
H ×1 at 0.1888 0.9041 0.8093
H ×1 at 0.5355 0.5384 0.1853
H ×1 at 0.4498 0.4654 0.8187
H ×1 at 0.9272 0.6347 0.3573
H ×1 at 0.0962 0.3783 0.6463
H ×1 at 0.7282 0.0913 0.3088
H ×1 at 0.3187 0.9287 0.6728
H ×1 at 0.1643 0.6559 0.2662
H ×1 at 0.8449 0.3553 0.7258
H ×1 at 0.3550 0.3751 0.0680
H ×1 at 0.6368 0.6267 0.9331
H ×1 at 0.5958 0.3577 0.1422
H ×1 at 0.3941 0.6487 0.8628
H ×1 at 0.7531 0.8969 0.3063
H ×1 at 0.1082 0.0177 0.7136
H ×1 at 0.1980 0.6593 0.4280
H ×1 at 0.8340 0.3425 0.5629
H ×1 at 0.5985 0.9193 0.1847
H ×1 at 0.3811 0.1021 0.7989
H ×1 at 0.0647 0.0011 0.4871
H ×1 at 0.9285 0.9972 0.9765
Se ×1 at 0.1036 0.7797 0.0419
Se ×1 at 0.8776 0.2387 0.9586
Se ×1 at 0.3561 0.2361 0.4602
Se ×1 at 0.6766 0.7829 0.5440
N ×1 at 0.0822 0.6055 0.3434
N ×1 at 0.9377 0.4026 0.6507
N ×1 at 0.4587 0.4069 0.1555
N ×1 at 0.5285 0.5968 0.8469
N ×1 at 0.7480 0.9837 0.2507
N ×1 at 0.2487 0.9909 0.7493
O ×1 at 0.8342 0.6719 0.0775
O ×1 at 0.1505 0.3180 0.9184
O ×1 at 0.1342 0.7176 0.8851
O ×1 at 0.8559 0.2922 0.1153
O ×1 at 0.1962 0.3029 0.3722
O ×1 at 0.7983 0.6889 0.6313
O ×1 at 0.6216 0.2607 0.4105
O ×1 at 0.3994 0.7545 0.5790
O ×1 at 0.3074 0.7511 0.1318
O ×1 at 0.6827 0.2713 0.8674
O ×1 at 0.1350 0.9872 0.0701
O ×1 at 0.8026 0.0168 0.9217
O ×1 at 0.2124 0.0154 0.4354
O ×1 at 0.8436 0.9914 0.5736
O ×1 at 0.3600 0.3108 0.6168
O ×1 at 0.6783 0.7054 0.3856
Volume 238.0 Å³ per formula unit, formation energy -18.86 eV per formula unit

H5NSeO4
Space group P1 (No. 1), 33 atoms in the conventional cell
Cell: a = 4.589 Å, b = 7.413 Å, c = 10.316 Å, α = 110.99 °, β = 101.02 °, γ = 91.38 °
H ×1 at 0.5393 0.2241 0.3538
H ×1 at 0.4676 0.8746 0.6455
H ×1 at 0.3894 0.6335 0.5793
H ×1 at 0.5951 0.0508 0.4199
H ×1 at 0.1354 0.4422 0.3108
H ×1 at 0.8767 0.1381 0.6894
H ×1 at 0.6614 0.7375 0.7226
H ×1 at 0.3353 0.0101 0.2716
H ×1 at 0.0089 0.5779 0.9319
H ×1 at 0.8276 0.5842 0.0582
H ×1 at 0.1861 0.5409 0.0764
H ×1 at 0.9187 0.3733 0.9552
H ×1 at 0.3098 0.7666 0.7365
H ×1 at 0.6948 0.0277 0.2655
H ×1 at 0.4544 0.1321 0.0067
Se ×1 at 0.9927 0.9968 0.9969
Se ×1 at 0.7115 0.5901 0.3317
Se ×1 at 0.3095 0.2615 0.6642
N ×1 at 0.4560 0.7526 0.6707
N ×1 at 0.5425 0.0769 0.3276
N ×1 at 0.9862 0.5181 0.0050
O ×1 at 0.0885 0.1640 0.7449
O ×1 at 0.9236 0.4109 0.2550
O ×1 at 0.4896 0.4530 0.7895
O ×1 at 0.5436 0.6461 0.2001
O ×1 at 0.0994 0.2977 0.5335
O ×1 at 0.9243 0.7653 0.4581
O ×1 at 0.2939 0.1673 0.0643
O ×1 at 0.7217 0.1012 0.9348
O ×1 at 0.0653 0.8084 0.8713
O ×1 at 0.9419 0.9447 0.1308
O ×1 at 0.4776 0.4819 0.3889
O ×1 at 0.5319 0.0926 0.6092
Volume 106.6 Å³ per formula unit, formation energy -8.36 eV per formula unit

H8N2Se2O5
Space group P2_12_12_1 (No. 19), 68 atoms in the conventional cell
Cell: a = 6.918 Å, b = 7.386 Å, c = 13.287 Å
H ×4 at 0.7134 0.1337 0.9525
H ×4 at 0.6365 0.1374 0.0750
H ×4 at 0.5696 0.2996 0.9915
H ×4 at 0.4845 0.0849 0.9797
H ×4 at 0.1257 0.7445 0.2572
H ×4 at 0.0944 0.9569 0.2924
H ×4 at 0.0365 0.8964 0.1725
H ×4 at 0.8984 0.8330 0.2708
Se ×4 at 0.6450 0.6806 0.0339
Se ×4 at 0.4633 0.4989 0.2262
N ×4 at 0.6008 0.1635 0.0007
N ×4 at 0.0381 0.8567 0.2474
O ×4 at 0.8229 0.5690 0.0908
O ×4 at 0.5504 0.5321 0.9546
O ×4 at 0.4620 0.6837 0.1324
O ×4 at 0.2964 0.5872 0.3009
O ×4 at 0.3451 0.3399 0.1637
Volume 169.7 Å³ per formula unit, formation energy -12.02 eV per formula unit

H18N4Se3O12
Space group P1 (No. 1), 74 atoms in the conventional cell
Cell: a = 8.369 Å, b = 9.448 Å, c = 11.459 Å, α = 84.17 °, β = 70.53 °, γ = 69.09 °
H: neighbours 0 to 1 O at 0.97–1.00 Å, 0 to 1 N at 1.02–1.06 Å, 0 to 1 Se at 1.48 Å
Se: neighbours 0 to 1 H at 1.48 Å, 2 to 3 O at 1.64–1.79 Å
N: neighbours 0 to 2 O at 1.24–1.27 Å, 0 to 4 H at 1.02–1.06 Å, 0 to 1 N at 1.18 Å
O: neighbours 0 to 2 H at 0.97–1.00 Å, 0 to 1 Se at 1.64–1.79 Å, 0 to 1 N at 1.24–1.27 Å
Volume 398.9 Å³ per formula unit, formation energy -22.37 eV per formula unit

H3NSe2O6
Space group P2_12_12_1 (No. 19), 48 atoms in the conventional cell
Cell: a = 5.938 Å, b = 6.172 Å, c = 18.040 Å
H ×4 at 0.5619 0.4680 0.1746
H ×4 at 0.7044 0.4899 0.5016
H ×4 at 0.7616 0.3480 0.3820
Se ×4 at 0.9451 0.1686 0.6873
Se ×4 at 0.9159 0.0449 0.0155
N ×4 at 0.4816 0.6517 0.6377
O ×4 at 0.2340 0.1893 0.6707
O ×4 at 0.8582 0.4118 0.6480
O ×4 at 0.1865 0.9144 0.0300
O ×4 at 0.9934 0.3097 0.0360
O ×4 at 0.9642 0.1956 0.1656
O ×4 at 0.9482 0.2253 0.7761
Volume 165.3 Å³ per formula unit, formation energy -7.58 eV per formula unit